Relaxed crystal structures (computed, machine-learned potential, ±5 kJ/mol per atom)

### CuBiO2
Space group Immm (No. 71), 16 atoms in the conventional cell
Cell: a = 4.005 Å, b = 5.877 Å, c = 11.134 Å
Cu ×4 at 0.5000 0.2777 0.0000; neighbours 2 O at 1.83 Å
Bi ×4 at 0.5000 0.5000 0.6971; neighbours 6 O at 2.15–2.50 Å
O ×8 at 0.5000 0.2476 0.8367; neighbours 1 Cu at 1.83 Å, 3 Bi at 2.15–2.50 Å
Volume 65.5 Å³ per formula unit, formation energy -344 kJ/mol

---

### MgFeSi2O6
Space group Amm2 (No. 38), 20 atoms in the conventional cell
Cell: a = 6.633 Å, b = 2.676 Å, c = 9.195 Å
Mg ×2 at 0.0000 0.0000 0.7375; neighbours 8 O at 2.04–2.24 Å
Fe ×2 at 0.5000 0.5000 0.7606; neighbours 8 O at 2.09–2.27 Å
Si ×4 at 0.7506 0.5000 0.5007; neighbours 6 O at 1.77–1.81 Å
O ×4 at 0.2995 0.0000 0.6244; neighbours 2 Si at 1.79 Å, 1 Mg at 2.24 Å, 2 Fe at 2.26 Å
O ×4 at 0.1959 0.5000 0.8732; neighbours 2 Si at 1.81 Å, 2 Mg at 2.24 Å, 1 Fe at 2.27 Å
O ×2 at 0.5000 0.0000 0.9356; neighbours 2 Si at 1.77 Å, 2 Fe at 2.09 Å
O ×2 at 0.0000 0.5000 0.5698; neighbours 2 Si at 1.77 Å, 2 Mg at 2.04 Å
Volume 81.6 Å³ per formula unit, formation energy -2545 kJ/mol

---

### HfTa3C4
Space group P-3m1 (No. 164), 8 atoms in the conventional cell
Cell: a = 3.144 Å, c = 11.155 Å
Hf ×1 at 0.0000 0.0000 0.0000; neighbours 6 C at 2.34 Å, 14 Ta at 2.81–4.22 Å, 6 Hf at 3.14 Å
Ta ×1 at 0.0000 0.0000 0.5000; neighbours 6 C at 2.27 Å, 20 Ta at 2.77–4.19 Å
Ta ×2 at 0.0000 0.0000 0.2518; neighbours 6 C at 2.25–2.29 Å, 13 Ta at 2.77–4.19 Å, 7 Hf at 2.81–4.22 Å
C ×2 at 0.3333 0.6667 0.8672; neighbours 3 Ta at 2.25 Å, 3 Hf at 2.34 Å
C ×2 at 0.3333 0.6667 0.3773; neighbours 6 Ta at 2.27–2.29 Å
Volume 95.5 Å³ per formula unit, formation energy -314 kJ/mol

---

### CeRuAl
Space group Pnma (No. 62), 24 atoms in the conventional cell
Cell: a = 7.151 Å, b = 4.094 Å, c = 15.710 Å
Ce ×4 at 0.9584 0.2500 0.2191; neighbours 6 Ru at 2.77–4.02 Å, 6 Al at 3.16–3.28 Å, 6 Ce at 3.57–4.09 Å
Ce ×4 at 0.1675 0.7500 0.5609; neighbours 6 Ru at 2.87–4.06 Å, 6 Al at 3.06–3.32 Å, 6 Ce at 3.57–4.09 Å
Al ×4 at 0.5018 0.2500 0.5632; neighbours 4 Ru at 2.64 Å, 3 Al at 2.85–2.94 Å, 5 Ce at 3.06–3.21 Å
Al ×4 at 0.3658 0.2500 0.8500; neighbours 4 Ru at 2.61–2.75 Å, 1 Al at 2.94 Å, 7 Ce at 3.16–3.32 Å
Ru ×4 at 0.7426 0.2500 0.8159; neighbours 3 Al at 2.65–2.75 Å, 6 Ce at 2.87–3.01 Å
Ru ×4 at 0.2349 0.7500 0.9336; neighbours 5 Al at 2.61–2.65 Å, 6 Ce at 2.77–4.06 Å
Volume 57.5 Å³ per formula unit, formation energy -165 kJ/mol

* * *

Relaxed crystal structures (±3 kJ/mol per atom)

### Na2CuC2O6
Space group P2_1/c (No. 14), 22 atoms in the conventional cell
Cell: a = 5.610 Å, b = 8.061 Å, c = 6.128 Å, β = 115.37 °
Na ×4 at 0.6369 0.4075 0.8204
Cu ×2 at 0.0000 0.5000 0.5000
C ×4 at 0.8104 0.7330 0.1309
O ×4 at 0.6273 0.8345 0.0970
O ×4 at 0.7861 0.9235 0.6733
O ×4 at 0.0266 0.7229 0.6209
Volume 125.2 Å³ per formula unit, formation energy -1775 kJ/mol

### Ba2Cu3YO8
Space group P4/mmm (No. 123), 14 atoms in the conventional cell
Cell: a = 3.863 Å, c = 11.458 Å
Ba ×2 at 0.5000 0.5000 0.1717
Y ×1 at 0.5000 0.5000 0.5000
Cu ×1 at 0.0000 0.0000 0.0000
Cu ×2 at 0.0000 0.0000 0.3497
O ×4 at 0.5000 0.0000 0.3780
O ×2 at 0.0000 0.0000 0.1673
O ×2 at 0.5000 0.0000 0.0000
Volume 171.0 Å³ per formula unit, formation energy -2563 kJ/mol
Same arrangement of atoms: Ba2Ni3YO8, Ba2YFe3O8, Ba2YTi3O8, Ba2YMn3O8

### ErInO3
Space group P6_3cm (No. 185), 30 atoms in the conventional cell
Cell: a = 6.231 Å, c = 12.179 Å
Er ×4 at 0.6667 0.3333 0.7302
Er ×2 at 0.0000 0.0000 0.7668
In ×6 at 0.6666 0.6666 0.9961
O ×6 at 0.6952 0.6952 0.1678
O ×6 at 0.6366 0.6366 0.8262
O ×4 at 0.6667 0.3333 0.5254
O ×2 at 0.0000 0.0000 0.9631
Volume 68.2 Å³ per formula unit, formation energy -1418 kJ/mol
Same arrangement of atoms: HoInO3, ErGaO3, ErMnO3, YMnO3

### Li2Co3SbO8
Space group R-3m (No. 166), 42 atoms in the conventional cell
Cell: a = 5.698 Å, c = 14.332 Å
Li ×6 at 0.0000 0.0000 0.1264
Co ×9 at 0.1667 0.3333 0.3333
Sb ×3 at 0.3333 0.6667 0.1667
O ×18 at 0.6386 0.8193 0.0768
O ×6 at 0.6667 0.3333 0.0679
Volume 134.3 Å³ per formula unit, formation energy -2270 kJ/mol
Same arrangement of atoms: Cu2FeTi3S8, Li2Co3TiO8, Cu2NiCr3Se8, Cu2FeZr3S8

### PtSbTe
Space group P2_13 (No. 198), 12 atoms in the conventional cell
Cell: a = 6.519 Å
Sb ×4 at 0.1282 0.8718 0.3718
Te ×4 at 0.8731 0.1269 0.6269
Pt ×4 at 0.5046 0.4954 0.9954
Volume 69.3 Å³ per formula unit, formation energy -120 kJ/mol
Same arrangement of atoms: CoAsSe, PtBiTe, NiAsS, PdSbAs

### Sr2Ca2MnFe3O12
Space group Pm (No. 6), 40 atoms in the conventional cell
Cell: a = 7.571 Å, b = 7.550 Å, c = 7.571 Å, β = 90.00 °
Sr ×1 at 0.7495 0.5000 0.7494
Sr ×1 at 0.7493 0.5000 0.2507
Sr ×1 at 0.7495 0.0000 0.2505
Sr ×1 at 0.2505 0.0000 0.7494
Ca ×1 at 0.2522 0.5000 0.7478
Ca ×1 at 0.2520 0.5000 0.2520
Ca ×1 at 0.7479 0.0000 0.7479
Ca ×1 at 0.2522 0.0000 0.2522
Mn ×2 at 0.4988 0.2500 0.5000
Fe ×2 at 0.0017 0.2500 1.0000
Fe ×2 at 0.0016 0.2500 0.5000
Fe ×2 at 0.4986 0.2500 1.0000
O ×1 at 0.0040 0.5000 0.0001
O ×1 at 0.0041 0.5000 0.4999
O ×1 at 0.4956 0.5000 0.0001
O ×1 at 0.4945 0.5000 0.4999
O ×1 at 0.0020 0.0000 0.0003
O ×1 at 0.0018 0.0000 0.4997
O ×1 at 0.4982 0.0000 0.0002
O ×1 at 0.4978 0.0000 0.4996
O ×2 at 0.7515 0.2478 0.9981
O ×2 at 0.7492 0.2476 0.5022
O ×2 at 0.2485 0.2519 0.0013
O ×2 at 0.2505 0.2519 0.4983
O ×2 at 0.0016 0.2502 0.7515
O ×2 at 0.0045 0.2501 0.2485
O ×2 at 0.4982 0.2503 0.7493
O ×2 at 0.4946 0.2500 0.2507
Volume 216.4 Å³ per formula unit, formation energy -4416 kJ/mol